# Lowest-energy products of mixtures of solids, 0 K (computed)

2 ZnTe + 5 Ni ⟶ Ni3Te2 + 2 NiZn
Formation energies (kcal/mol): ZnTe −28; Ni 0; Ni3Te2 −31; NiZn −13.
ΔE = 1×(−31) + 2×(−13) − 2×(−28) − 5×(0) = −1 ± 8 kcal/mol

WSe2 + MgSe: no products of lower energy found

La2Te3 + Ho ⟶ HoTe + 2 LaTe
Formation energies (kcal/mol): La2Te3 −211; Ho 0; HoTe −71; LaTe −82.
ΔE = 1×(−71) + 2×(−82) − 1×(−211) − 1×(0) = −24 ± 5 kcal/mol

---

Lu2Se3 + 2 Y = Lu + LuSe + 2 YSe   -1.17 ± 0.3 eV
BCl3 + Tb = B + TbCl3   -5.88 ± 0.1 eV
PbTe + Sc2Te3: no products of lower energy found

---

Hg2Cl2 + BeCl2: no products of lower energy found
3 SiS2 + 4 Gd = 3 Si + 2 Gd2S3   -16.87 ± 0.4 eV
SrBr2 + Sn: no products of lower energy found
Tb2O3 + Hg: no products of lower energy found
Tl2Te + 2 K = 2 Tl + K2Te   -2.80 ± 0.19 eV
3 Ag2Se + 2 Sc = 6 Ag + Sc2Se3   -8.56 ± 0.4 eV

---

Rh2S3 + Tb2S3: no products of lower energy found

PdBr2 + NaBr: no products of lower energy found

Tb2Se3 + 2 Na → Na2Se + 2 TbSe
Formation energies (kcal/mol): Tb2Se3 -250; Na 0; Na2Se -88; TbSe -95.
ΔE = 1×(-88) + 2×(-95) − 1×(-250) − 2×(0) = -28 ± 6 kcal/mol

LaI3 + Dy: no products of lower energy found

Pm2Se3 + OsSe2: no products of lower energy found

6 HBr + 2 Gd → 3 H2 + 2 GdBr3
Formation energies (kcal/mol): HBr -13.34; Gd 0.00; H2 0.00; GdBr3 -193.76.
ΔE = 3×(0.00) + 2×(-193.76) − 6×(-13.34) − 2×(0.00) ≈ -307 ± 17 kcal/mol

NaF + Mg: no products of lower energy found

Bi2Se3 + 2 Ho → 2 Bi + Ho2Se3
Formation energies (kcal/mol): Bi2Se3 -35; Ho 0; Bi 0; Ho2Se3 -248.
ΔE = 2×(0) + 1×(-248) − 1×(-35) − 2×(0) = -213 ± 6 kcal/mol

9 Ag2Se + 3 GeSe → 2 Ag + Ge + 2 Ag8GeSe6
Formation energies (kcal/mol): Ag2Se -9.9; GeSe -11.2; Ag 0.0; Ge 0.0; Ag8GeSe6 -75.4.
ΔE = 2×(0.0) + 1×(0.0) + 2×(-75.4) − 9×(-9.9) − 3×(-11.2) ≈ -28 ± 30 kcal/mol

3 Tl2S + 2 Dy → 6 Tl + Dy2S3
Formation energies (kcal/mol): Tl2S -20; Dy 0; Tl 0; Dy2S3 -276.
ΔE = 6×(0) + 1×(-276) − 3×(-20) − 2×(0) = -216 ± 9 kcal/mol